# Crystal structures (calculated, machine-learned potential, ±0.04 eV/atom)

Ag3AsO4
Space group R3c (No. 161), 48 atoms in the conventional cell
Cell: a = 8.620 Å, c = 10.627 Å
Ag ×18 at 0.5877 0.6750 0.4112; neighbours 4 O at 2.33–2.40 Å
As ×6 at 0.3333 0.6667 0.1656; neighbours 4 O at 1.69 Å
O ×18 at 0.1198 0.5561 0.2195; neighbours 1 As at 1.69 Å, 3 Ag at 2.33–2.40 Å
O ×6 at 0.3333 0.6667 0.0068; neighbours 1 As at 1.69 Å, 3 Ag at 2.38 Å
Volume 114.0 Å³ per formula unit, formation energy -0.826 eV/atom
Same arrangement of atoms: Ag3PO4

---

AgAsO3
Space group Pca2_1 (No. 29), 120 atoms in the conventional cell
Cell: a = 19.442 Å, b = 6.557 Å, c = 12.570 Å
Ag ×4 at 0.6125 0.5338 0.6372; neighbours 4 O at 2.23–2.63 Å
Ag ×4 at 0.0535 0.9976 0.5472; neighbours 4 O at 2.24–2.56 Å
Ag ×4 at 0.8654 0.1011 0.6274; neighbours 4 O at 2.23–2.69 Å
Ag ×4 at 0.9406 0.5001 0.8745; neighbours 4 O at 2.37–2.57 Å
Ag ×4 at 0.6990 0.5962 0.2111; neighbours 4 O at 2.28–2.52 Å
Ag ×4 at 0.1897 0.9370 0.3930; neighbours 5 O at 2.32–2.74 Å
As ×4 at 0.3751 0.2065 0.3823; neighbours 6 O at 1.77–1.84 Å
As ×4 at 0.2445 0.4563 0.4598; neighbours 4 O at 1.65–1.73 Å
As ×4 at 0.1241 0.7066 0.8813; neighbours 6 O at 1.79–1.83 Å
As ×4 at 0.4942 0.0345 0.8006; neighbours 4 O at 1.65–1.72 Å
As ×4 at 0.6960 0.0489 0.6958; neighbours 4 O at 1.65–1.73 Å
As ×4 at 0.9459 0.5407 0.5682; neighbours 4 O at 1.65–1.73 Å
O ×4 at 0.3619 0.1295 0.2431; neighbours 2 As at 1.73–1.84 Å, 1 Ag at 2.63 Å
O ×4 at 0.6098 0.5448 0.8311; neighbours 2 As at 1.78 Å, 1 Ag at 2.44 Å
O ×4 at 0.2764 0.0260 0.7179; neighbours 1 As at 1.66 Å, 3 Ag at 2.23–2.52 Å
O ×4 at 0.9681 0.8357 0.3681; neighbours 2 As at 1.72–1.84 Å
O ×4 at 0.8603 0.0429 0.4320; neighbours 2 As at 1.77 Å, 1 Ag at 2.49 Å
O ×4 at 0.2180 0.2522 0.8955; neighbours 2 As at 1.73–1.84 Å, 1 Ag at 2.74 Å
O ×4 at 0.3170 0.5470 0.8813; neighbours 1 As at 1.66 Å, 3 Ag at 2.36–2.57 Å
O ×4 at 0.0725 0.1098 0.3737; neighbours 1 As at 1.66 Å, 3 Ag at 2.33–2.57 Å
O ×4 at 0.0553 0.7775 0.7906; neighbours 2 As at 1.72–1.82 Å
O ×4 at 0.6713 0.1068 0.5743; neighbours 1 As at 1.65 Å, 2 Ag at 2.32–2.41 Å
O ×4 at 0.8088 0.3668 0.4760; neighbours 2 As at 1.72–1.83 Å
O ×4 at 0.8886 0.7189 0.5204; neighbours 2 As at 1.72–1.82 Å
O ×4 at 0.4184 0.5127 0.6890; neighbours 1 As at 1.65 Å, 2 Ag at 2.37–2.41 Å
O ×4 at 0.0246 0.9708 0.1772; neighbours 1 As at 1.65 Å, 2 Ag at 2.24–2.28 Å
O ×4 at 0.4387 0.6743 0.4887; neighbours 2 As at 1.73–1.83 Å, 1 Ag at 2.69 Å
O ×4 at 0.7799 0.6145 0.0801; neighbours 1 As at 1.65 Å, 2 Ag at 2.27 Å
O ×4 at 0.1866 0.7363 0.7744; neighbours 2 As at 1.73–1.82 Å
O ×4 at 0.5267 0.3845 0.5495; neighbours 1 As at 1.66 Å, 3 Ag at 2.23–2.56 Å
Volume 66.8 Å³ per formula unit, formation energy -1.088 eV/atom

---

Ag3AsO4
Space group P-43n (No. 218), 16 atoms in the conventional cell
Cell: a = 6.109 Å
Ag ×6 at 0.0000 0.5000 0.2500; neighbours 4 O at 2.36 Å
As ×2 at 0.5000 0.5000 0.5000; neighbours 4 O at 1.69 Å
O ×8 at 0.8400 0.8400 0.8400; neighbours 1 As at 1.69 Å, 3 Ag at 2.36 Å
Volume 114.0 Å³ per formula unit, formation energy -0.827 eV/atom
Same arrangement of atoms: Ag3PO4

---

AgAsO2
Space group C2 (No. 5), 16 atoms in the conventional cell
Cell: a = 9.404 Å, b = 4.460 Å, c = 6.758 Å, β = 112.00 °
Ag ×4 at 0.6157 0.9864 0.3232; neighbours 4 O at 2.32–2.61 Å, 1 As at 2.47 Å
As ×4 at 0.6657 0.9220 0.8315; neighbours 3 O at 1.69–1.80 Å, 1 Ag at 2.47 Å
O ×4 at 0.7732 0.9787 0.6824; neighbours 1 As at 1.69 Å, 3 Ag at 2.32–2.50 Å
O ×4 at 0.7126 0.5363 0.9026; neighbours 2 As at 1.80 Å, 1 Ag at 2.61 Å
Volume 65.7 Å³ per formula unit, formation energy -0.966 eV/atom

---

AgAsO3
Space group R-3 (No. 148), 30 atoms in the conventional cell
Cell: a = 4.876 Å, c = 16.989 Å
Ag ×6 at 0.0000 0.0000 0.1440; neighbours 6 O at 2.35–2.65 Å
As ×6 at 0.3333 0.6667 0.0022; neighbours 6 O at 1.82–1.84 Å, 3 As at 2.82 Å
O ×18 at 0.6166 0.6131 0.0605; neighbours 2 As at 1.82–1.84 Å, 2 Ag at 2.35–2.65 Å
Volume 58.3 Å³ per formula unit, formation energy -1.104 eV/atom

---

Ag3As2O8
Space group R3 (No. 146), 39 atoms in the conventional cell
Cell: a = 8.015 Å, c = 10.245 Å
Ag ×9 at 0.9994 0.7421 0.2540; neighbours 4 O at 2.10–2.19 Å
As ×3 at 0.3333 0.6667 0.6668; neighbours 4 O at 1.62–1.73 Å
As ×3 at 0.3333 0.6667 0.1670; neighbours 4 O at 1.68–1.80 Å
O ×9 at 0.1356 0.2266 0.0674; neighbours 1 As at 1.73 Å, 2 Ag at 2.11–2.14 Å
O ×3 at 0.3333 0.6667 0.5084; neighbours 1 As at 1.62 Å
O ×9 at 0.4484 0.5475 0.2063; neighbours 1 As at 1.68 Å, 1 Ag at 2.10 Å
O ×3 at 0.3333 0.6667 0.9914; neighbours 1 As at 1.80 Å, 3 Ag at 2.19 Å
Volume 190.0 Å³ per formula unit, formation energy -0.686 eV/atom

---

Ag3UAs3O12
Space group P2_1/c (No. 14), 152 atoms in the conventional cell
Cell: a = 8.932 Å, b = 27.436 Å, c = 10.979 Å, β = 126.41 °
U ×4 at 0.2515 0.1428 0.1408; neighbours 7 O at 1.78–2.42 Å
U ×4 at 0.2772 0.1372 0.6711; neighbours 7 O at 1.78–2.45 Å
Ag ×4 at 0.8089 0.3131 0.2171; neighbours 5 O at 2.29–2.71 Å
Ag ×4 at 0.2717 0.2443 0.4124; neighbours 6 O at 2.40–2.64 Å
Ag ×4 at 0.5069 0.5652 0.9760; neighbours 6 O at 2.44–2.58 Å
Ag ×4 at 0.9917 0.0610 0.7824; neighbours 5 O at 2.38–2.58 Å
Ag ×4 at 0.9788 0.5732 0.1972; neighbours 5 O at 2.32–2.54 Å
Ag ×4 at 0.2533 0.6870 0.3350; neighbours 3 O at 2.25–2.54 Å
As ×4 at 0.2583 0.4941 0.1632; neighbours 4 O at 1.63–1.73 Å
As ×4 at 0.4479 0.7516 0.1911; neighbours 4 O at 1.66–1.76 Å
As ×4 at 0.7562 0.1068 0.4361; neighbours 4 O at 1.66–1.78 Å
As ×4 at 0.3178 0.0098 0.1508; neighbours 4 O at 1.64–1.75 Å
As ×4 at 0.0148 0.7534 0.4690; neighbours 4 O at 1.66–1.76 Å
As ×4 at 0.7732 0.4016 0.4414; neighbours 4 O at 1.65–1.79 Å
O ×4 at 0.9688 0.8012 0.8878; neighbours 1 As at 1.67 Å, 1 U at 2.36 Å
O ×4 at 0.7434 0.6724 0.5014; neighbours 1 U at 1.78 Å, 1 Ag at 2.51 Å
O ×4 at 0.2599 0.3926 0.3068; neighbours 1 U at 1.78 Å, 1 Ag at 2.58 Å
O ×4 at 0.4304 0.6014 0.7276; neighbours 1 As at 1.66 Å, 1 U at 2.36 Å, 1 Ag at 2.58 Å
O ×4 at 0.7512 0.8872 0.7139; neighbours 1 U at 1.81 Å, 2 Ag at 2.41–2.55 Å
O ×4 at 0.4248 0.7486 0.8305; neighbours 1 As at 1.66 Å, 3 Ag at 2.36–2.50 Å
O ×4 at 0.2488 0.0552 0.5711; neighbours 1 As at 1.66 Å, 2 Ag at 2.44–2.54 Å, 1 U at 2.45 Å
O ×4 at 0.0470 0.6220 0.0384; neighbours 1 As at 1.66 Å, 1 U at 2.44 Å, 1 Ag at 2.54 Å
O ×4 at 0.2392 0.4385 0.5559; neighbours 1 As at 1.65 Å, 1 U at 2.40 Å, 1 Ag at 2.45 Å
O ×4 at 0.2172 0.8856 0.9097; neighbours 1 As at 1.65 Å, 2 Ag at 2.25–2.32 Å
O ×4 at 0.7517 0.3835 0.0837; neighbours 1 As at 1.67 Å, 3 Ag at 2.29–2.47 Å
O ×4 at 0.4786 0.4980 0.3330; neighbours 2 As at 1.73–1.75 Å
O ×4 at 0.2539 0.9579 0.5603; neighbours 2 As at 1.72–1.78 Å
O ×4 at 0.2906 0.3368 0.0285; neighbours 1 U at 1.79 Å, 1 Ag at 2.52 Å
O ×4 at 0.3429 0.4954 0.8111; neighbours 1 As at 1.64 Å, 2 Ag at 2.44–2.51 Å
O ×4 at 0.4066 0.2899 0.7955; neighbours 1 As at 1.67 Å, 1 U at 2.33 Å, 1 Ag at 2.41 Å
O ×4 at 0.0601 0.6199 0.5700; neighbours 1 As at 1.67 Å, 1 U at 2.42 Å, 2 Ag at 2.52–2.64 Å
O ×4 at 0.1058 0.0014 0.6991; neighbours 1 As at 1.63 Å, 2 Ag at 2.33–2.38 Å
O ×4 at 0.4918 0.6938 0.6521; neighbours 1 As at 1.67 Å, 1 U at 2.38 Å
O ×4 at 0.0214 0.7556 0.6235; neighbours 1 As at 1.66 Å, 3 Ag at 2.40–2.54 Å
O ×4 at 0.8284 0.4652 0.4752; neighbours 2 As at 1.72–1.79 Å
O ×4 at 0.8882 0.7040 0.8378; neighbours 1 As at 1.67 Å, 1 U at 2.32 Å, 1 Ag at 2.64 Å
O ×4 at 0.4300 0.6243 0.2317; neighbours 1 As at 1.66 Å, 1 U at 2.36 Å
O ×4 at 0.7616 0.2320 0.4768; neighbours 2 As at 1.76 Å, 1 Ag at 2.71 Å
Volume 270.7 Å³ per formula unit, formation energy -1.569 eV/atom

---

Ag6V2As2O13
Space group C2/c (No. 15), 92 atoms in the conventional cell
Cell: a = 18.793 Å, b = 5.358 Å, c = 13.001 Å, β = 113.37 °
V ×8 at 0.9084 0.4707 0.2264; neighbours 5 O at 1.65–2.04 Å
Ag ×8 at 0.2054 0.0228 0.7043; neighbours 5 O at 2.37–2.57 Å
Ag ×8 at 0.1973 0.9990 0.4561; neighbours 4 O at 2.24–2.70 Å
Ag ×8 at 0.0036 0.9751 0.3891; neighbours 5 O at 2.32–2.54 Å
As ×8 at 0.3784 0.0005 0.9571; neighbours 4 O at 1.68 Å
O ×4 at 0.0000 0.3632 0.7500; neighbours 2 V at 1.85 Å, 2 Ag at 2.54 Å
O ×8 at 0.4293 0.9069 0.8821; neighbours 1 As at 1.69 Å, 1 V at 2.01 Å, 1 Ag at 2.46 Å
O ×8 at 0.2863 0.8981 0.8890; neighbours 1 As at 1.69 Å, 3 Ag at 2.24–2.39 Å
O ×8 at 0.9140 0.3482 0.0812; neighbours 1 As at 1.69 Å, 1 V at 2.04 Å, 2 Ag at 2.46–2.70 Å
O ×8 at 0.8975 0.1741 0.2554; neighbours 1 V at 1.66 Å, 2 Ag at 2.32–2.44 Å
O ×8 at 0.3817 0.3125 0.9723; neighbours 1 As at 1.68 Å, 3 Ag at 2.27–2.50 Å
O ×8 at 0.8236 0.6099 0.1653; neighbours 1 V at 1.65 Å, 2 Ag at 2.55–2.57 Å
Volume 300.4 Å³ per formula unit, formation energy -1.294 eV/atom


# Crystal structures (±1.2 kcal/mol per atom)

Rb2AgAs3Se6
Space group P2_1/c (No. 14), 48 atoms in the conventional cell
Cell: a = 12.636 Å, b = 7.651 Å, c = 18.009 Å, β = 127.76 °
Rb ×4 at 0.4180 0.8951 0.7660; neighbours 8 Se at 3.43–4.23 Å
Rb ×4 at 0.2210 0.3704 0.3879; neighbours 9 Se at 3.41–4.33 Å
Ag ×4 at 0.4679 0.0009 0.5736; neighbours 4 Se at 2.62–2.77 Å
As ×4 at 0.7838 0.0883 0.6543; neighbours 3 Se at 2.37–2.42 Å
As ×4 at 0.8376 0.9544 0.8669; neighbours 3 Se at 2.34–2.47 Å
As ×4 at 0.8908 0.3358 0.0055; neighbours 3 Se at 2.33–2.44 Å
Se ×4 at 0.9568 0.2388 0.6598; neighbours 2 As at 2.42 Å, 2 Rb at 3.45–3.52 Å
Se ×4 at 0.4098 0.7378 0.4481; neighbours 1 As at 2.37 Å, 2 Ag at 2.70–2.77 Å, 3 Rb at 3.41–3.78 Å
Se ×4 at 0.8846 0.2111 0.8083; neighbours 2 As at 2.42–2.47 Å, 3 Rb at 3.48–4.33 Å
Se ×4 at 0.6549 0.8245 0.7290; neighbours 1 As at 2.34 Å, 1 Ag at 2.67 Å, 3 Rb at 3.43–3.63 Å
Se ×4 at 0.7230 0.1061 0.9179; neighbours 2 As at 2.43 Å, 3 Rb at 3.44–3.60 Å
Se ×4 at 0.2426 0.0842 0.5418; neighbours 1 As at 2.33 Å, 1 Ag at 2.62 Å, 3 Rb at 3.41–4.23 Å
Volume 344.1 Å³ per formula unit, formation energy -149 kcal/mol

Ru2AgAs
Space group F-43m (No. 216), 16 atoms in the conventional cell
Cell: a = 6.208 Å
Ag ×4 at 0.5000 0.5000 0.5000; neighbours 10 Ru at 2.69–3.10 Å, 4 As at 2.69 Å
As ×4 at 0.2500 0.2500 0.7500; neighbours 10 Ru at 2.69–3.10 Å, 4 Ag at 2.69 Å
Ru ×4 at 0.0000 0.5000 0.5000; neighbours 4 As at 2.69 Å, 4 Ru at 2.69 Å, 6 Ag at 3.10 Å
Ru ×4 at 0.7500 0.2500 0.7500; neighbours 4 Ru at 2.69 Å, 4 Ag at 2.69 Å, 6 As at 3.10 Å
Volume 59.8 Å³ per formula unit, formation energy 48 kcal/mol
Same arrangement of atoms: KBa2Re, Li2ZnGa, Ti2FeIn, Nb2VRe